Relaxed crystal structures (calculated, ±0.05 eV per atom)

TiNi2In
Space group Fm-3m (No. 225), 16 atoms in the conventional cell
Cell: a = 6.064 Å
Ti ×4 at 0.0000 0.0000 0.0000; neighbours 8 Ni at 2.63 Å, 6 In at 3.03 Å
In ×4 at 0.0000 0.0000 0.5000; neighbours 8 Ni at 2.63 Å, 6 Ti at 3.03 Å
Ni ×8 at 0.2500 0.2500 0.7500; neighbours 4 In at 2.63 Å, 4 Ti at 2.63 Å, 6 Ni at 3.03 Å
Volume 55.8 Å³ per formula unit, formation energy −1.75 eV per formula unit

Tm10Ni9In20
Space group P4/nmm (No. 129), 78 atoms in the conventional cell, origin choice 2
Cell: a = 13.131 Å, c = 9.016 Å
Tm ×2 at 0.2500 0.2500 0.3618; neighbours 4 Ni at 2.95 Å, 8 In at 3.20–3.27 Å, 5 Tm at 3.87–4.24 Å
Tm ×2 at 0.2500 0.2500 0.8324; neighbours 4 Ni at 2.95 Å, 8 In at 3.21–3.29 Å, 5 Tm at 3.69–4.24 Å
Tm ×8 at 0.2500 0.5275 0.7671; neighbours 4 Ni at 2.84–3.60 Å, 9 In at 3.03–3.30 Å, 3 Tm at 3.69–3.91 Å
Tm ×8 at 0.4537 0.4537 0.2687; neighbours 4 Ni at 2.96–3.47 Å, 10 In at 3.12–3.58 Å, 4 Tm at 3.87–4.51 Å
In ×8 at 0.0956 0.9044 0.0000; neighbours 3 Ni at 2.66–2.87 Å, 4 In at 2.98–3.21 Å, 4 Tm at 3.05–3.12 Å
In ×8 at 0.6200 0.3800 0.5000; neighbours 2 Ni at 2.71 Å, 6 In at 2.94–3.41 Å, 4 Tm at 3.17–3.19 Å
In ×8 at 0.2500 0.0833 0.0928; neighbours 3 Ni at 2.71–2.93 Å, 5 In at 3.10–3.21 Å, 5 Tm at 3.15–3.28 Å
In ×8 at 0.3823 0.3823 0.5901; neighbours 3 Ni at 2.67–2.79 Å, 6 Tm at 3.03–3.30 Å, 4 In at 3.23–3.47 Å
In ×8 at 0.2500 0.8660 0.2351; neighbours 2 Ni at 2.61–2.63 Å, 6 In at 2.94–3.13 Å, 4 Tm at 3.30–3.58 Å
Ni ×2 at 0.2500 0.7500 0.0000; neighbours 8 In at 2.61–2.87 Å, 4 Tm at 3.60 Å
Ni ×8 at 0.2500 0.0275 0.4071; neighbours 6 In at 2.63–2.93 Å, 4 Tm at 2.95–3.32 Å
Ni ×8 at 0.5939 0.5939 0.1041; neighbours 5 In at 2.66–2.79 Å, 5 Tm at 2.84–3.47 Å
Volume 777.3 Å³ per formula unit, formation energy −21.71 eV per formula unit

Relaxed crystal structures (±1.5 kcal/mol per atom)

### TmNi4In
Space group F-43m (No. 216), 24 atoms in the conventional cell
Cell: a = 6.966 Å
Tm ×4 at 0.2500 0.2500 0.2500
In ×4 at 0.5000 0.5000 0.5000
Ni ×16 at 0.1258 0.8742 0.1258
Volume 84.5 Å³ per formula unit, formation energy -61 kcal/mol

### U2Ni2In
Space group P4/mbm (No. 127), 10 atoms in the conventional cell
Cell: a = 7.398 Å, c = 3.526 Å
U ×4 at 0.1709 0.3291 0.5000
In ×2 at 0.0000 0.0000 0.0000
Ni ×4 at 0.3734 0.1266 0.0000
Volume 96.5 Å³ per formula unit, formation energy -30 kcal/mol

### UNi2In
Space group Fm-3m (No. 225), 16 atoms in the conventional cell
Cell: a = 6.458 Å
U ×4 at 0.0000 0.5000 0.0000
In ×4 at 0.0000 0.0000 0.0000
Ni ×8 at 0.7500 0.2500 0.2500
Volume 67.3 Å³ per formula unit, formation energy -26 kcal/mol

### Y4Ni11In20
Space group C2/m (No. 12), 70 atoms in the conventional cell
Cell: a = 22.243 Å, b = 4.291 Å, c = 16.401 Å, β = 124.66 °
Y ×4 at 0.2712 0.5000 0.6750
Y ×4 at 0.8813 0.0000 0.1680
In ×4 at 0.7535 0.0000 0.2089
In ×4 at 0.2968 0.0000 0.9976
In ×4 at 0.6116 0.0000 0.1906
In ×4 at 0.0408 0.5000 0.8776
In ×4 at 0.0638 0.0000 0.2906
In ×4 at 0.8980 0.5000 0.5078
In ×4 at 0.3855 0.5000 0.9491
In ×4 at 0.0097 0.0000 0.5949
In ×4 at 0.8725 0.5000 0.3043
In ×4 at 0.2022 0.0000 0.5030
Ni ×4 at 0.2472 0.5000 0.8831
Ni ×4 at 0.1524 0.5000 0.3791
Ni ×4 at 0.1355 0.0000 0.6021
Ni ×4 at 0.9771 0.0000 0.8985
Ni ×4 at 0.0058 0.5000 0.6938
Ni ×2 at 0.5000 0.0000 0.0000
Volume 643.8 Å³ per formula unit, formation energy -326 kcal/mol